# Crystal structures (calculated, ±3 kJ/mol per atom)

Li3SbS3
Space group P2_1/c (No. 14), 28 atoms in the conventional cell
Cell: a = 4.134 Å, b = 11.884 Å, c = 11.700 Å, β = 103.94 °
Li ×4 at 0.3367 0.5418 0.3779; neighbours 4 S at 2.40–2.60 Å
Li ×4 at 0.2833 0.0346 0.3933; neighbours 4 S at 2.41–2.56 Å
Li ×4 at 0.9974 0.7756 0.9831; neighbours 4 S at 2.43–2.48 Å
Sb ×4 at 0.5601 0.2945 0.2422; neighbours 3 S at 2.43–2.45 Å
S ×4 at 0.4350 0.3468 0.4280; neighbours 4 Li at 2.40–2.60 Å, 1 Sb at 2.43 Å
S ×4 at 0.1975 0.4131 0.0954; neighbours 1 Sb at 2.44 Å, 4 Li at 2.48–2.56 Å
S ×4 at 0.2314 0.1208 0.2031; neighbours 4 Li at 2.40–2.49 Å, 1 Sb at 2.45 Å
Volume 139.5 Å³ per formula unit, formation energy −719 kJ/mol

Li5SbS
Space group P2_1/m (No. 11), 28 atoms in the conventional cell
Cell: a = 7.836 Å, b = 7.911 Å, c = 8.466 Å, β = 91.56 °
Li ×2 at 0.6158 0.2500 0.4448; neighbours 2 S at 2.38–2.55 Å, 1 Sb at 2.93 Å
Li ×2 at 0.0049 0.7500 0.9766; neighbours 1 S at 2.33 Å, 2 Sb at 2.65–2.74 Å
Li ×2 at 0.5175 0.7500 0.2648; neighbours 1 S at 2.33 Å, 2 Sb at 2.61–2.70 Å
Li ×4 at 0.6587 0.4068 0.0200; neighbours 1 S at 2.50 Å, 3 Sb at 2.73–3.04 Å
Li ×4 at 0.1553 0.4292 0.7319; neighbours 2 S at 2.56–2.62 Å, 2 Sb at 2.94–3.03 Å
Li ×4 at 0.2700 0.4238 0.2846; neighbours 1 S at 2.38 Å, 2 Sb at 2.69–2.78 Å
Li ×2 at 0.0055 0.7500 0.5378; neighbours 2 S at 2.34–2.42 Å, 1 Sb at 2.70 Å
Sb ×2 at 0.6681 0.7500 0.9933; neighbours 10 Li at 2.61–3.03 Å
Sb ×2 at 0.1734 0.7500 0.2639; neighbours 10 Li at 2.69–3.04 Å
S ×2 at 0.8139 0.2500 0.2368; neighbours 7 Li at 2.33–2.56 Å
S ×2 at 0.3004 0.2500 0.5128; neighbours 7 Li at 2.33–2.62 Å
Volume 131.1 Å³ per formula unit, formation energy −667 kJ/mol

Li8SbS6
Space group R-3 (No. 148), 45 atoms in the conventional cell
Cell: a = 6.765 Å, c = 18.699 Å
Li ×18 at 0.9848 0.3405 0.1215; neighbours 4 S at 2.38–2.47 Å
Li ×6 at 0.3333 0.6667 0.0070; neighbours 6 S at 2.63–2.87 Å
Sb ×3 at 0.6667 0.3333 0.3333; neighbours 6 S at 2.62 Å
S ×18 at 0.9903 0.3452 0.2533; neighbours 6 Li at 2.38–2.87 Å, 1 Sb at 2.62 Å
Volume 247.1 Å³ per formula unit, formation energy −1759 kJ/mol

Li7Sb2S
Space group P2_1/c (No. 14), 40 atoms in the conventional cell
Cell: a = 5.757 Å, b = 13.741 Å, c = 9.195 Å, β = 95.32 °
Li ×4 at 0.6923 0.1475 0.8630; neighbours 1 S at 2.49 Å, 3 Sb at 2.87–3.06 Å
Li ×4 at 0.4732 0.3749 0.8266; neighbours 1 S at 2.41 Å, 3 Sb at 2.77–2.81 Å
Li ×4 at 0.9808 0.3918 0.8528; neighbours 1 S at 2.55 Å, 3 Sb at 2.70–2.92 Å
Li ×4 at 0.7035 0.9448 0.9803; neighbours 2 S at 2.46–2.48 Å, 1 Sb at 2.75 Å
Li ×4 at 0.0551 0.7615 0.9063; neighbours 1 S at 2.44 Å, 3 Sb at 2.67–3.18 Å
Li ×4 at 0.5522 0.7403 0.8988; neighbours 1 S at 2.66 Å, 3 Sb at 2.73–2.95 Å
Li ×4 at 0.2613 0.0485 0.7010; neighbours 1 S at 2.56 Å, 4 Sb at 2.71–3.32 Å
Sb ×4 at 0.1851 0.2151 0.8468; neighbours 10 Li at 2.67–3.06 Å
Sb ×4 at 0.3012 0.5542 0.9158; neighbours 10 Li at 2.77–3.32 Å, 1 Sb at 3.03 Å
S ×4 at 0.3022 0.9035 0.8773; neighbours 8 Li at 2.41–2.66 Å
Volume 181.1 Å³ per formula unit, formation energy −855 kJ/mol

Li6Sb3S
Space group P2_1/c (No. 14), 20 atoms in the conventional cell
Cell: a = 7.928 Å, b = 5.906 Å, c = 11.407 Å, β = 129.90 °
Li ×4 at 0.4220 0.5076 0.2688; neighbours 1 S at 2.29 Å, 3 Sb at 2.73–3.29 Å
Li ×4 at 0.7952 0.7397 0.5909; neighbours 1 S at 2.33 Å, 3 Sb at 2.87–3.05 Å
Li ×4 at 0.2069 0.7599 0.9121; neighbours 1 S at 2.33 Å, 3 Sb at 2.86–3.07 Å
Sb ×2 at 0.0000 0.5000 0.0000; neighbours 6 Li at 2.73–2.87 Å, 4 Sb at 3.28 Å
Sb ×4 at 0.8291 0.9997 0.8363; neighbours 6 Li at 2.80–3.29 Å, 3 Sb at 2.88–3.29 Å
S ×2 at 0.5000 0.5000 0.5000; neighbours 6 Li at 2.29–2.33 Å
Volume 204.9 Å³ per formula unit, formation energy −700 kJ/mol

Li3SbS4
Space group P-43m (No. 215), 8 atoms in the conventional cell
Cell: a = 6.045 Å
Li ×3 at 0.5000 0.5000 0.0000; neighbours 4 S at 2.53 Å
Sb ×1 at 0.5000 0.5000 0.5000; neighbours 4 S at 2.32 Å
S ×4 at 0.7213 0.7213 0.7213; neighbours 1 Sb at 2.32 Å, 3 Li at 2.53 Å
Volume 220.9 Å³ per formula unit, formation energy −690 kJ/mol